Crystal structures (computed, ±0.05 eV/atom)

### SrH16O10
Space group Cc (No. 9), 108 atoms in the conventional cell
Cell: a = 10.219 Å, b = 8.557 Å, c = 11.001 Å, β = 101.42 °
Sr ×4 at 0.4583 0.4798 0.2662; neighbours 7 O at 2.51–2.62 Å
H ×4 at 0.1935 0.5463 0.3481; neighbours 1 O at 1.01 Å
H ×4 at 0.2895 0.5908 0.4696; neighbours 1 O at 0.97 Å
H ×4 at 0.7239 0.2987 0.3720; neighbours 1 O at 0.97 Å
H ×4 at 0.7148 0.4097 0.4816; neighbours 1 O at 0.99 Å
H ×4 at 0.1844 0.1924 0.3876; neighbours 1 O at 0.97 Å
H ×4 at 0.0703 0.3208 0.3530; neighbours 1 O at 1.02 Å
H ×4 at 0.8230 0.6690 0.2774; neighbours 1 O at 0.99 Å
H ×4 at 0.9542 0.6340 0.3594; neighbours 1 O at 0.99 Å
H ×4 at 0.9051 0.4749 0.6615; neighbours 1 O at 1.06 Å
H ×4 at 0.7169 0.5119 0.6570; neighbours 1 O at 0.96 Å
H ×4 at 0.2327 0.7323 0.6232; neighbours 1 O at 0.99 Å
H ×4 at 0.1560 0.5743 0.6294; neighbours 1 O at 0.97 Å
H ×4 at 0.9564 0.7029 0.6337; neighbours 1 O at 0.98 Å
H ×4 at 0.8943 0.7916 0.5157; neighbours 1 O at 0.97 Å
H ×4 at 0.0488 0.3078 0.6435; neighbours 1 O at 0.98 Å
H ×4 at 0.0661 0.1981 0.5362; neighbours 1 O at 0.98 Å
O ×4 at 0.0460 0.4892 0.3141; neighbours 1 O at 1.48 Å
O ×4 at 0.0072 0.5056 0.6775; neighbours 1 H at 1.06 Å, 1 O at 1.48 Å
O ×4 at 0.2876 0.5840 0.3809; neighbours 2 H at 0.97–1.01 Å, 1 Sr at 2.51 Å
O ×4 at 0.6804 0.3933 0.3919; neighbours 2 H at 0.97–0.99 Å, 1 Sr at 2.52 Å
O ×4 at 0.0897 0.2080 0.3817; neighbours 2 H at 0.97–1.02 Å, 1 Sr at 2.56 Å
O ×4 at 0.8831 0.7148 0.3507; neighbours 2 H at 0.99 Å, 1 Sr at 2.62 Å
O ×4 at 0.7683 0.4237 0.6387; neighbours 1 H at 0.96 Å
O ×4 at 0.2418 0.6171 0.6205; neighbours 2 H at 0.97–0.99 Å, 1 Sr at 2.60 Å
O ×4 at 0.9250 0.8065 0.6040; neighbours 2 H at 0.97 Å, 1 Sr at 2.53 Å
O ×4 at 0.0564 0.1975 0.6229; neighbours 2 H at 0.98 Å, 1 Sr at 2.53 Å
Volume 235.7 Å³ per formula unit, formation energy -1.211 eV/atom

### AgMgNbO3
Space group Amm2 (No. 38), 12 atoms in the conventional cell
Cell: a = 3.032 Å, b = 4.094 Å, c = 10.856 Å
Mg ×2 at 0.0000 0.5000 0.8298; neighbours 6 O at 2.06–2.15 Å
Nb ×2 at 0.5000 0.5000 0.5097; neighbours 5 O at 1.95–2.18 Å
Ag ×2 at 0.0000 0.0000 0.6484; neighbours 7 O at 2.35–2.59 Å
O ×2 at 0.5000 0.0000 0.4576; neighbours 2 Mg at 2.06 Å, 2 Nb at 2.12 Å, 2 Ag at 2.57 Å
O ×2 at 0.5000 0.5000 0.6896; neighbours 1 Nb at 1.95 Å, 2 Mg at 2.15 Å, 4 Ag at 2.59 Å
O ×2 at 0.0000 0.0000 0.8652; neighbours 2 Mg at 2.08 Å, 2 Nb at 2.18 Å, 1 Ag at 2.35 Å
Volume 67.4 Å³ per formula unit, formation energy -1.942 eV/atom

### Na5Fe2C2P2O14
Space group P-1 (No. 2), 50 atoms in the conventional cell
Cell: a = 8.298 Å, b = 8.303 Å, c = 8.847 Å, α = 87.68 °, β = 88.05 °, γ = 76.30 °
Na ×2 at 0.7234 0.4998 0.0768; neighbours 6 O at 2.34–2.78 Å
Na ×2 at 0.2469 0.0055 0.0849; neighbours 6 O at 2.32–2.66 Å
Na ×2 at 0.1262 0.3895 0.2580; neighbours 7 O at 2.26–2.72 Å
Na ×2 at 0.6267 0.8633 0.2628; neighbours 7 O at 2.23–2.84 Å
Na ×2 at 0.8865 0.1266 0.2700; neighbours 7 O at 2.25–2.73 Å
Fe ×2 at 0.4858 0.2778 0.3555; neighbours 6 O at 1.94–2.17 Å
Fe ×2 at 0.0017 0.7625 0.3408; neighbours 6 O at 2.04–2.20 Å
P ×2 at 0.7753 0.4800 0.4139; neighbours 4 O at 1.53 Å
P ×2 at 0.2747 0.9882 0.4230; neighbours 4 O at 1.52–1.55 Å
C ×2 at 0.0104 0.7460 0.0524; neighbours 3 O at 1.28–1.29 Å
C ×2 at 0.5088 0.2285 0.0753; neighbours 3 O at 1.25–1.30 Å
O ×2 at 0.9944 0.2717 0.0897; neighbours 1 C at 1.28 Å, 4 Na at 2.25–2.66 Å
O ×2 at 0.4989 0.8070 0.0603; neighbours 1 C at 1.25 Å, 3 Na at 2.23–2.78 Å
O ×2 at 0.9095 0.8671 0.1185; neighbours 1 C at 1.29 Å, 1 Fe at 2.20 Å, 3 Na at 2.32–2.64 Å
O ×2 at 0.4060 0.3542 0.1347; neighbours 1 C at 1.30 Å, 1 Fe at 2.11 Å, 2 Na at 2.34–2.49 Å
O ×2 at 0.1163 0.6449 0.1348; neighbours 1 C at 1.29 Å, 1 Fe at 2.18 Å, 2 Na at 2.33–2.44 Å
O ×2 at 0.6192 0.1429 0.1663; neighbours 1 C at 1.30 Å, 1 Fe at 2.17 Å, 3 Na at 2.40–2.66 Å
O ×2 at 0.6509 0.4107 0.3260; neighbours 1 P at 1.54 Å, 1 Fe at 1.96 Å, 2 Na at 2.40–2.73 Å
O ×2 at 0.1495 0.9319 0.3273; neighbours 1 P at 1.53 Å, 1 Fe at 2.07 Å, 2 Na at 2.37–2.44 Å
O ×2 at 0.8300 0.6078 0.3069; neighbours 1 P at 1.53 Å, 1 Fe at 2.17 Å, 3 Na at 2.40–2.72 Å
O ×2 at 0.3386 0.1173 0.3224; neighbours 1 P at 1.54 Å, 1 Fe at 2.04 Å, 3 Na at 2.54–2.84 Å
O ×2 at 0.8010 0.9398 0.4284; neighbours 1 P at 1.52 Å, 1 Fe at 2.09 Å, 2 Na at 2.27–2.30 Å
O ×2 at 0.3024 0.4428 0.4381; neighbours 1 P at 1.53 Å, 1 Fe at 1.94 Å, 1 Na at 2.32 Å
O ×2 at 0.9252 0.3366 0.4501; neighbours 1 P at 1.54 Å, 1 Fe at 2.04 Å, 2 Na at 2.44–2.49 Å
O ×2 at 0.4240 0.8416 0.4606; neighbours 1 P at 1.55 Å, 1 Fe at 1.95 Å, 1 Na at 2.42 Å
Volume 295.8 Å³ per formula unit, formation energy -2.155 eV/atom